# Relaxed crystal structures (computed, ±0.05 eV per atom)

### YbU2S3O2
Space group I4/mmm (No. 139), 16 atoms in the conventional cell
Cell: a = 3.798 Å, c = 20.749 Å
Yb ×2 at 0.0000 0.0000 0.0000; neighbours 6 S at 2.69 Å
U ×4 at 0.5000 0.5000 0.8148; neighbours 4 O at 2.33 Å, 4 S at 2.92 Å
S ×4 at 0.5000 0.5000 0.6295; neighbours 1 Yb at 2.69 Å, 4 U at 2.92 Å
S ×2 at 0.5000 0.5000 0.0000; neighbours 4 Yb at 2.69 Å
O ×4 at 0.5000 0.0000 0.7500; neighbours 4 U at 2.33 Å
Volume 149.6 Å³ per formula unit, formation energy −21.79 eV per formula unit

---

### LiMnSiO4
Space group C2/c (No. 15), 28 atoms in the conventional cell
Cell: a = 7.799 Å, b = 7.680 Å, c = 5.612 Å, β = 131.21 °
Li ×4 at 0.0000 0.5000 0.5000; neighbours 6 O at 1.96–2.22 Å
Mn ×4 at 0.7500 0.2500 0.0000; neighbours 6 O at 1.90–2.23 Å
Si ×4 at 0.0000 0.1168 0.7500; neighbours 4 O at 1.64–1.66 Å
O ×8 at 0.9852 0.2449 0.9738; neighbours 1 Si at 1.66 Å, 2 Mn at 1.93–2.23 Å, 1 Li at 1.96 Å
O ×8 at 0.2688 0.4971 0.5246; neighbours 1 Si at 1.64 Å, 1 Mn at 1.90 Å, 2 Li at 2.01–2.22 Å
Volume 63.2 Å³ per formula unit, formation energy −18.10 eV per formula unit

---

### MgSm2Mo2I8O30
Space group P1 (No. 1), 43 atoms in the conventional cell
Cell: a = 7.014 Å, b = 7.045 Å, c = 14.023 Å, α = 88.17 °, β = 88.55 °, γ = 64.47 °
Sm ×1 at 0.9251 0.4092 0.5598; neighbours 9 O at 2.40–3.27 Å
Sm ×1 at 0.1009 0.5789 0.0507; neighbours 8 O at 2.29–2.58 Å
Mg ×1 at 0.7697 0.4405 0.1413; neighbours 5 O at 1.96–2.23 Å
Mo ×1 at 0.4090 0.7789 0.7206; neighbours 6 O at 1.73–2.25 Å
Mo ×1 at 0.5504 0.2398 0.2350; neighbours 6 O at 1.72–2.18 Å
I ×1 at 0.4896 0.7631 0.9611; neighbours 4 O at 1.79–2.46 Å
I ×1 at 0.5269 0.2288 0.4792; neighbours 3 O at 1.79–1.85 Å
I ×1 at 0.2463 0.2945 0.8060; neighbours 3 O at 1.79–1.84 Å
I ×1 at 0.7460 0.7190 0.3207; neighbours 3 O at 1.78–1.84 Å
I ×1 at 0.8475 0.9242 0.6833; neighbours 3 O at 1.80–1.83 Å
I ×1 at 0.1599 0.0360 0.2054; neighbours 4 O at 1.78–2.30 Å
I ×1 at 0.2441 0.8478 0.4564; neighbours 3 O at 1.81–1.83 Å
I ×1 at 0.7741 0.1390 0.9412; neighbours 3 O at 1.78–1.81 Å
O ×1 at 0.6213 0.6890 0.8479; neighbours 1 I at 1.79 Å, 1 Mo at 2.25 Å
O ×1 at 0.3949 0.2796 0.3626; neighbours 1 I at 1.85 Å, 1 Mo at 2.03 Å
O ×1 at 0.7261 0.6416 0.0346; neighbours 1 I at 1.83 Å, 1 Mg at 1.96 Å, 1 Sm at 2.49 Å
O ×1 at 0.2905 0.3445 0.5498; neighbours 1 I at 1.79 Å, 1 Sm at 2.40 Å
O ×1 at 0.4267 0.5383 0.9824; neighbours 1 I at 1.83 Å, 1 Sm at 2.36 Å
O ×1 at 0.5994 0.4468 0.4733; neighbours 1 I at 1.81 Å, 1 Sm at 2.52 Å
O ×1 at 0.2473 0.0333 0.8215; neighbours 1 I at 1.84 Å, 1 Mo at 2.20 Å
O ×1 at 0.7706 0.9682 0.3170; neighbours 1 I at 1.84 Å, 1 Mo at 2.18 Å
O ×1 at 0.0961 0.4003 0.9134; neighbours 1 I at 1.80 Å, 1 Sm at 2.34 Å
O ×1 at 0.9467 0.5768 0.4050; neighbours 1 I at 1.78 Å, 1 Sm at 2.47 Å
O ×1 at 0.0405 0.4042 0.7201; neighbours 1 I at 1.79 Å, 1 Sm at 2.40 Å
O ×1 at 0.8838 0.6248 0.2068; neighbours 1 I at 1.83 Å, 1 Mg at 2.04 Å, 1 Sm at 2.58 Å
O ×1 at 0.5695 0.9796 0.7028; neighbours 1 I at 1.83 Å, 1 Mo at 2.16 Å
O ×1 at 0.4301 0.0075 0.2108; neighbours 1 I at 1.82 Å, 1 Mo at 2.18 Å
O ×1 at 0.7823 0.1697 0.6199; neighbours 1 I at 1.80 Å, 1 Sm at 2.43 Å
O ×1 at 0.2204 0.8207 0.1282; neighbours 1 I at 1.78 Å, 1 Sm at 2.49 Å
O ×1 at 0.9009 0.7594 0.5808; neighbours 1 I at 1.81 Å, 1 Sm at 2.43 Å
O ×1 at 0.0688 0.2487 0.1105; neighbours 1 I at 1.87 Å, 1 Mg at 1.99 Å, 1 Sm at 2.55 Å
O ×1 at 0.4820 0.8866 0.4651; neighbours 1 I at 1.81 Å
O ×1 at 0.5449 0.0849 0.9575; neighbours 2 I at 1.81–2.46 Å
O ×1 at 0.2645 0.7923 0.3289; neighbours 2 I at 1.83–2.30 Å
O ×1 at 0.7641 0.1813 0.8153; neighbours 1 I at 1.78 Å
O ×1 at 0.0482 0.1181 0.4501; neighbours 1 I at 1.81 Å, 1 Sm at 2.43 Å
O ×1 at 0.9823 0.8749 0.9541; neighbours 1 I at 1.81 Å, 1 Sm at 2.29 Å
O ×1 at 0.2195 0.9280 0.6336; neighbours 1 Mo at 1.78 Å, 1 Sm at 3.27 Å
O ×1 at 0.7298 0.1440 0.1363; neighbours 1 Mo at 1.79 Å, 1 Mg at 2.23 Å
O ×1 at 0.6123 0.5918 0.6559; neighbours 1 Mo at 1.73 Å, 1 Sm at 2.41 Å
O ×1 at 0.3287 0.4170 0.1769; neighbours 1 Mo at 1.72 Å, 1 Sm at 2.33 Å
O ×1 at 0.2780 0.6468 0.7786; neighbours 1 Mo at 1.74 Å
O ×1 at 0.6722 0.3999 0.2718; neighbours 1 Mo at 1.78 Å, 1 Mg at 1.99 Å
Volume 624.9 Å³ per formula unit, formation energy −51.00 eV per formula unit

---

### NBr3O4F10
Space group P2_12_12 (No. 18), 72 atoms in the conventional cell
Cell: a = 8.772 Å, b = 15.160 Å, c = 8.141 Å
Br ×4 at 0.2728 0.4361 0.6029; neighbours 1 O at 1.56 Å, 3 F at 1.74–1.86 Å
Br ×2 at 0.5000 0.5000 0.9843; neighbours 4 F at 1.77–2.11 Å
Br ×4 at 0.7658 0.3019 0.8088; neighbours 1 O at 1.56 Å, 3 F at 1.74–1.85 Å
Br ×2 at 0.5000 0.0000 0.9939; neighbours 4 F at 1.83–1.97 Å
N ×4 at 0.2723 0.1719 0.6814; neighbours 2 O at 1.11 Å
O ×4 at 0.3674 0.3910 0.4637; neighbours 1 Br at 1.56 Å
O ×4 at 0.8489 0.8386 0.7167; neighbours 1 N at 1.11 Å
O ×4 at 0.6064 0.8174 0.6455; neighbours 1 N at 1.12 Å
O ×4 at 0.5795 0.7795 0.2774; neighbours 1 Br at 1.56 Å
F ×4 at 0.3461 0.7100 0.6174; neighbours 1 Br at 1.85 Å
F ×2 at 0.0000 0.0000 0.2743; neighbours 1 Br at 2.11 Å
F ×4 at 0.0400 0.1217 0.0126; neighbours 1 Br at 1.88 Å
F ×4 at 0.6851 0.2008 0.8600; neighbours 1 Br at 1.74 Å
F ×4 at 0.3629 0.0293 0.8340; neighbours 1 Br at 1.83 Å
F ×4 at 0.8499 0.4649 0.8382; neighbours 1 Br at 1.97 Å
F ×4 at 0.1544 0.7014 0.0158; neighbours 1 Br at 1.83 Å
F ×4 at 0.5855 0.0830 0.4579; neighbours 1 Br at 1.74 Å
F ×4 at 0.2489 0.8343 0.2725; neighbours 1 Br at 1.86 Å
F ×2 at 0.0000 0.0000 0.7983; neighbours 1 Br at 1.77 Å
F ×4 at 0.2517 0.5428 0.4985; neighbours 1 Br at 1.84 Å
Volume 270.7 Å³ per formula unit, formation energy −11.12 eV per formula unit

---

### Er6Nb4Al43
Space group P6_3/mcm (No. 193), 106 atoms in the conventional cell
Cell: a = 11.023 Å, c = 17.695 Å
Er ×12 at 0.0000 0.4705 0.0960; neighbours 15 Al at 3.03–3.45 Å, 1 Er at 3.46 Å, 1 Nb at 3.49 Å
Nb ×2 at 0.0000 0.0000 0.0000; neighbours 12 Al at 2.69–2.88 Å
Nb ×6 at 0.0000 0.2728 0.2500; neighbours 10 Al at 2.61–2.75 Å, 2 Er at 3.49 Å
Al ×12 at 0.5934 0.4445 0.2500; neighbours 1 Nb at 2.70 Å, 7 Al at 2.73–2.86 Å, 2 Er at 3.08 Å
Al ×12 at 0.0000 0.8413 0.6152; neighbours 2 Nb at 2.69 Å, 7 Al at 2.74–2.93 Å, 1 Er at 3.45 Å
Al ×12 at 0.4944 0.2472 0.0000; neighbours 6 Al at 2.72–2.85 Å, 4 Er at 3.11–3.39 Å
Al ×6 at 0.0000 0.8517 0.2500; neighbours 2 Nb at 2.61 Å, 10 Al at 2.83–2.93 Å
Al ×8 at 0.6667 0.3333 0.1248; neighbours 9 Al at 2.70–2.84 Å, 3 Er at 3.24 Å
Al ×12 at 0.0000 0.7430 0.0295; neighbours 9 Al at 2.72–3.02 Å, 1 Nb at 2.88 Å, 2 Er at 3.23 Å
Al ×24 at 0.3958 0.2368 0.1616; neighbours 6 Al at 2.70–2.86 Å, 1 Nb at 2.75 Å, 2 Er at 3.03–3.31 Å
Volume 931.0 Å³ per formula unit, formation energy −18.82 eV per formula unit

---

### RbNa8Ga3As6
Space group Pnma (No. 62), 72 atoms in the conventional cell
Cell: a = 22.730 Å, b = 4.736 Å, c = 16.815 Å
Rb ×4 at 0.5023 0.7500 0.3088; neighbours 6 As at 3.52–3.67 Å, 2 Ga at 3.70 Å, 10 Na at 3.76–4.52 Å, 2 Rb at 4.74 Å
Na ×4 at 0.5515 0.7500 0.5333; neighbours 4 As at 2.97–3.09 Å, 5 Na at 3.46–3.51 Å, 3 Rb at 3.76–3.94 Å
Na ×4 at 0.5569 0.7500 0.8506; neighbours 4 As at 2.94–3.04 Å, 6 Na at 3.46–3.61 Å, 2 Rb at 3.82 Å
Na ×4 at 0.6789 0.7500 0.4210; neighbours 5 As at 3.00–3.24 Å, 2 Ga at 3.24 Å, 6 Na at 3.46–3.85 Å, 1 Rb at 4.44 Å
Na ×4 at 0.6818 0.7500 0.1926; neighbours 6 Ga at 3.32–3.34 Å, 6 As at 3.35–3.49 Å, 5 Na at 3.84–4.07 Å, 1 Rb at 4.52 Å
Na ×4 at 0.6903 0.7500 0.9578; neighbours 5 As at 2.96–3.30 Å, 2 Ga at 3.26 Å, 8 Na at 3.53–4.01 Å
Na ×4 at 0.8377 0.7500 0.2984; neighbours 5 As at 2.96–3.36 Å, 2 Ga at 3.21 Å, 6 Na at 3.48–3.97 Å, 1 Rb at 4.15 Å
Na ×4 at 0.8411 0.7500 0.0816; neighbours 5 As at 3.01–3.31 Å, 2 Ga at 3.26 Å, 7 Na at 3.50–4.07 Å, 1 Rb at 4.10 Å
Na ×4 at 0.0406 0.7500 0.4451; neighbours 5 As at 2.95–3.31 Å, 2 Ga at 3.22 Å, 7 Na at 3.46–3.96 Å, 1 Rb at 4.36 Å
Ga ×4 at 0.7148 0.7500 0.6909; neighbours 3 As at 2.33–2.40 Å, 6 Na at 3.21–3.34 Å
Ga ×4 at 0.8641 0.7500 0.5690; neighbours 3 As at 2.35–2.39 Å, 6 Na at 3.22–3.32 Å
Ga ×4 at 0.8728 0.7500 0.8096; neighbours 3 As at 2.35–2.42 Å, 4 Na at 3.24–3.32 Å, 2 Rb at 3.70 Å
As ×4 at 0.6122 0.7500 0.6919; neighbours 1 Ga at 2.33 Å, 6 Na at 2.95–3.19 Å, 2 Rb at 3.52 Å
As ×4 at 0.7595 0.7500 0.5625; neighbours 2 Ga at 2.38 Å, 7 Na at 3.00–3.49 Å
As ×4 at 0.7667 0.7500 0.8152; neighbours 2 Ga at 2.40–2.41 Å, 7 Na at 2.96–3.36 Å
As ×4 at 0.9106 0.7500 0.4444; neighbours 1 Ga at 2.35 Å, 8 Na at 2.94–3.30 Å
As ×4 at 0.9174 0.7500 0.9357; neighbours 1 Ga at 2.35 Å, 6 Na at 2.97–3.24 Å, 2 Rb at 3.67 Å
As ×4 at 0.9255 0.7500 0.6844; neighbours 2 Ga at 2.39–2.42 Å, 5 Na at 3.04–3.40 Å, 2 Rb at 3.56 Å
Volume 452.6 Å³ per formula unit, formation energy −9.91 eV per formula unit

# YbU3 polymorphs (±7 meV/atom)

a) Pm-3m, 95.1 Å³ per formula unit, energy above the lowest 122 meV/atom; a = 4.564 Å
   Yb (0.500, 0.500, 0.500): 12 U at 3.23 Å, 6 Yb at 4.56 Å
   U (0.500, 0.000, 0.000): 14 U at 3.23–4.56 Å, 4 Yb at 3.23 Å

b) Cmcm, 94.8 Å³ per formula unit, energy above the lowest 0 meV/atom; a = 6.403 Å, b = 11.669 Å, c = 5.078 Å
   Yb (0.000, 0.714, 0.250): 13 U at 3.28–4.61 Å, 4 Yb at 4.17 Å
   U (0.215, 0.551, 0.750): 12 U at 2.60–4.60 Å, 4 Yb at 3.30–3.46 Å
   U (0.000, 0.892, 0.750): 10 U at 2.60–4.21 Å, 5 Yb at 3.28–4.61 Å

# Yb3V polymorphs (±3 kJ/mol)

1) Fm-3m, 115.0 Å³ per formula unit, energy above the lowest 0.0 kJ/mol; a = 7.720 Å
   Yb (0.750, 0.750, 0.250): 4 V at 3.34 Å, 10 Yb at 3.34–3.86 Å
   Yb (0.000, 0.500, 0.000): 8 Yb at 3.34 Å, 6 V at 3.86 Å
   V (0.000, 0.500, 0.500): 14 Yb at 3.34–3.86 Å
2) Pm-3m, 117.2 Å³ per formula unit, energy above the lowest 5.1 kJ/mol; a = 4.893 Å
   Yb (0.500, 0.000, 0.000): 4 V at 3.46 Å, 8 Yb at 3.46 Å
   V (0.500, 0.500, 0.500): 12 Yb at 3.46 Å

# Relaxed crystal structures (±1.2 kcal/mol per atom)

### Yb3W
Space group Fm-3m (No. 225), 16 atoms in the conventional cell
Cell: a = 7.264 Å
Yb ×8 at 0.7500 0.2500 0.2500; neighbours 10 Yb at 3.15–3.63 Å, 4 W at 3.15 Å
Yb ×4 at 0.0000 0.5000 0.0000; neighbours 8 Yb at 3.15 Å, 6 W at 3.63 Å
W ×4 at 0.5000 0.5000 0.0000; neighbours 14 Yb at 3.15–3.63 Å
Volume 95.8 Å³ per formula unit, formation energy 69 kcal/mol
Same arrangement of atoms: YCd3, CrNi3, MgTa3, ScAu3

---

### Pd2Ga
Space group Pnma (No. 62), 12 atoms in the conventional cell
Cell: a = 5.468 Å, b = 4.033 Å, c = 7.742 Å
Ga ×4 at 0.7033 0.2500 0.8920; neighbours 10 Pd at 2.53–2.97 Å
Pd ×4 at 0.6641 0.2500 0.5660; neighbours 5 Ga at 2.53–2.97 Å, 8 Pd at 2.80–2.97 Å
Pd ×4 at 0.5427 0.2500 0.2090; neighbours 5 Ga at 2.55–2.83 Å, 8 Pd at 2.80–2.97 Å
Volume 42.7 Å³ per formula unit, formation energy -51 kcal/mol

---

### Hg3SO6
Space group P3_121 (No. 152), 30 atoms in the conventional cell
Cell: a = 7.026 Å, c = 10.001 Å
Hg ×6 at 0.5057 0.1915 0.6842; neighbours 6 O at 2.10–2.69 Å
Hg ×3 at 0.7061 0.0000 0.3333; neighbours 6 O at 2.06–2.75 Å
S ×3 at 0.0000 0.2307 0.6667; neighbours 4 O at 1.47 Å
O ×6 at 0.1143 0.4118 0.5686; neighbours 1 S at 1.48 Å, 3 Hg at 2.52–2.75 Å
O ×6 at 0.1505 0.4781 0.0480; neighbours 4 Hg at 2.06–2.69 Å
O ×6 at 0.1608 0.1930 0.7386; neighbours 1 S at 1.47 Å, 2 Hg at 2.49–2.75 Å
Volume 142.5 Å³ per formula unit, formation energy -225 kcal/mol

# Yb3W polymorphs (±3 kJ/mol)

A) Fm-3m, 95.8 Å³ per formula unit, energy above the lowest 23.4 kJ/mol; a = 7.264 Å
   Yb (0.750, 0.250, 0.250): 10 Yb at 3.15–3.63 Å, 4 W at 3.15 Å
   Yb (0.000, 0.500, 0.000): 8 Yb at 3.15 Å, 6 W at 3.63 Å
   W (0.500, 0.500, 0.000): 14 Yb at 3.15–3.63 Å
B) P6_3/mmc, 96.9 Å³ per formula unit, energy above the lowest 0.0 kJ/mol; a = 6.601 Å, c = 5.137 Å
   Yb (0.350, 0.175, 0.750): 12 Yb at 3.13–4.52 Å, 4 W at 3.14–3.30 Å
   W (0.667, 0.333, 0.250): 12 Yb at 3.14–3.30 Å

# Isostructural YbYG2, G = Zn, Cd and Hg, Fm-3m (No. 225) (±0.05 eV/atom)

{"compound": "YbYZn2", "a (Å)": "7.146", "G–Y distance (Å)": "3.09", "energy of formation (eV/atom)": "−0.289"}
{"compound": "YbYCd2", "a (Å)": "7.460", "G–Y distance (Å)": "3.23", "energy of formation (eV/atom)": "−0.339"}
{"compound": "YbYHg2", "a (Å)": "7.356", "G–Y distance (Å)": "3.19", "energy of formation (eV/atom)": "−0.647"}

# Isostructural GYbZn2, G = La, Pr, Pm, Gd, Dy, Ho, Er and Tm, Fm-3m (No. 225) (±1.2 kcal/mol per atom)

LaYbZn2: a 7.381 Å; volume per formula unit 100.5 Å³; energy of formation -27 kcal/mol. PrYbZn2: a 7.277 Å; volume per formula unit 96.3 Å³; energy of formation -28 kcal/mol. PmYbZn2: a 7.221 Å; volume per formula unit 94.1 Å³; energy of formation -28 kcal/mol. GdYbZn2: a 7.179 Å; volume per formula unit 92.5 Å³; energy of formation -26 kcal/mol. DyYbZn2: a 7.122 Å; volume per formula unit 90.3 Å³; energy of formation -28 kcal/mol. HoYbZn2: a 7.102 Å; volume per formula unit 89.5 Å³; energy of formation -28 kcal/mol. ErYbZn2: a 7.085 Å; volume per formula unit 88.9 Å³; energy of formation -28 kcal/mol. TmYbZn2: a 7.073 Å; volume per formula unit 88.5 Å³; energy of formation -27 kcal/mol.

# Yb3Zr polymorphs (±3 kJ/mol)

A) P6_3/mmc, 117.2 Å³ per formula unit, relative energy 0.0 kJ/mol; a = 6.997 Å, c = 5.531 Å
   Yb (0.345, 0.172, 0.750): 8 Yb at 3.38–3.62 Å, 4 Zr at 3.38–3.50 Å
   Zr (0.667, 0.333, 0.250): 12 Yb at 3.38–3.50 Å

B) Fm-3m, 120.3 Å³ per formula unit, relative energy 18.0 kJ/mol; a = 7.835 Å
   Yb (0.250, 0.250, 0.250): 10 Yb at 3.39–3.92 Å, 4 Zr at 3.39 Å
   Yb (0.000, 0.000, 0.500): 8 Yb at 3.39 Å, 6 Zr at 3.92 Å
   Zr (0.500, 0.500, 0.000): 14 Yb at 3.39–3.92 Å

# Isostructural AZn, A = Nd, Gd, Tb, Dy, Tm and Lu, Pm-3m (No. 221) (±0.05 eV per atom)

| compound | a (Å) | A–Zn distance (Å) | formation energy from the elements (eV per formula unit) |
| --- | --- | --- | --- |
| NdZn | 3.636 | 3.15 | -0.69 |
| GdZn | 3.580 | 3.10 | -0.70 |
| TbZn | 3.555 | 3.08 | -0.72 |
| DyZn | 3.535 | 3.06 | -0.75 |
| TmZn | 3.494 | 3.03 | -0.74 |
| LuZn | 3.475 | 3.01 | -0.69 |

# Isostructural EZn3, E = Co, Rh and Ir, I4/mmm (No. 139) (±5 kJ/mol per atom)

{"compound": "CoZn3", "a (Å)": "3.616", "c (Å)": "7.934", "E–Zn distance (Å)": "2.56", "formation energy from the elements (kJ/mol)": "−20"}
{"compound": "RhZn3", "a (Å)": "3.676", "c (Å)": "8.066", "E–Zn distance (Å)": "2.60", "formation energy from the elements (kJ/mol)": "−138"}
{"compound": "IrZn3", "a (Å)": "3.684", "c (Å)": "8.074", "E–Zn distance (Å)": "2.60", "formation energy from the elements (kJ/mol)": "−97"}